# Mixtures of solids and their lowest-energy products at 0 K (computed, machine-learned potential)

SrTe + PtTe2: no products of lower energy found
CuO + Ca -> Cu + CaO   -115 ± 1.4 kcal/mol
SnS2 + Er2S3: no products of lower energy found
ThI4 + GeI4: no products of lower energy found
HfS2 + Lu2S3: no products of lower energy found
PtS + Sn -> SnPtS   -25 ± 2 kcal/mol
2 GdCl3 + 3 Eu -> 2 Gd + 3 EuCl2   -106 ± 5 kcal/mol
CrF3 + Ho -> Cr + HoF3   -133 ± 2 kcal/mol
PbF4 + 2 Zn -> Pb + 2 ZnF2   -154 ± 3 kcal/mol
ErF3 + CdF2: no products of lower energy found

* * *

AsCl3 + Cr ⟶ As + CrCl3   -227 ± 10 kJ/mol
3 Rb2O + 2 Pr ⟶ 6 Rb + Pr2O3   -826 ± 20 kJ/mol
HfO2 + Na2O: no products of lower energy found
EuTe + CdTe: no products of lower energy found
Ho2O3 + Hg: no products of lower energy found
SiBr4 + CoBr2: no products of lower energy found

* * *

AgBr + GeBr4: no products of lower energy found
SmF3 + SiF4: no products of lower energy found
SnBr2 + Ru: no products of lower energy found
3 GeS + 2 Tm -> 3 Ge + Tm2S3   -230 ± 6 kcal/mol
3 PaCl5 + 5 Er -> 3 Pa + 5 ErCl3   -307 ± 10 kcal/mol
Cs2O + Gd2O3 -> 2 CsGdO2   -17 ± 3 kcal/mol

* * *

Pr2S3 + Lu2S3 = 2 PrLuS3   -0.23 ± 0.2 eV
GdBr3 + NbBr5: no products of lower energy found
CdBr2 + Pb: no products of lower energy found
Lu2O3 + H2O = 2 LuHO2   -0.30 ± 0.3 eV
ScCl3 + PdCl2: no products of lower energy found
3 VF5 + 5 Tb = 3 V + 5 TbF3   -41.11 ± 0.5 eV
RuBr3 + TcBr4: no products of lower energy found
2 Ir2S3 + 4 PbS2 = Ir3S8 + IrS2 + 4 PbS   -1.61 ± 0.5 eV